Polymorphs of CsAlF4 (computed, ±0.9 kcal/mol)

a) P-62m, 94.0 Å³ per formula unit, energy above the lowest 0.0 kcal/mol; a = 9.389 Å, c = 3.692 Å
   Cs: 13 F at 3.09–3.50 Å
   Al: 6 F at 1.75–1.85 Å
   F: 1 to 2 Al at 1.75–1.85 Å, 2 to 4 Cs at 3.09–3.50 Å
b) I4/mcm, 91.3 Å³ per formula unit, energy above the lowest 1.0 kcal/mol; a = 11.749 Å, c = 13.233 Å
   Cs: 13 to 16 F at 2.75–3.79 Å
   Al: 6 F at 1.75–1.88 Å
   F: 1 to 2 Al at 1.75–1.88 Å, 2 to 4 Cs at 2.75–3.79 Å
c) Pnma, 102.7 Å³ per formula unit, energy above the lowest 1.1 kcal/mol; a = 10.536 Å, b = 6.699 Å, c = 17.454 Å
   Cs: 13 to 14 F at 2.90–3.83 Å
   Al: 6 F at 1.74–1.89 Å
   F: 1 to 2 Al at 1.74–1.89 Å, 3 to 4 Cs at 2.90–3.83 Å